# Ternary oxides from La2O3 and oxides of group 13 (calculated, from a machine-learned potential, ±30 kJ/mol)

element  reaction                          reaction energy per formula unit formed (kJ/mol)  change in volume (%)
B        5 B2O3 + 3 La2O3 -> 2 La3B5O12    -206                                              9.9
Al       5 Al2O3 + 3 La2O3 -> 2 La3Al5O12  -46                                               3.9
Ga       5 Ga2O3 + 3 La2O3 -> 2 La3Ga5O12  -141                                              -0.3